Crystal structures (computed, machine-learned potential, ±0.7 kcal/mol per atom)

### SrPrAlO4
Space group I4mm (No. 107), 14 atoms in the conventional cell
Cell: a = 3.723 Å, c = 12.327 Å
Sr ×2; neighbours 9 O at 2.42–2.65 Å
Pr ×2; neighbours 9 O at 2.38–2.64 Å
Al ×2; neighbours 6 O at 1.87–2.04 Å
O ×2; neighbours 1 Al at 2.04 Å, 1 Sr at 2.42 Å, 4 Pr at 2.64 Å
O ×2; neighbours 1 Al at 1.99 Å, 1 Pr at 2.38 Å, 4 Sr at 2.65 Å
O ×4; neighbours 2 Al at 1.87 Å, 2 Pr at 2.51 Å, 2 Sr at 2.61 Å
Volume 85.4 Å³ per formula unit, formation energy -573 kcal/mol
Same arrangement of atoms: SrCoEuO4, CaGdAlO4, SrCeVO4, CaCoNdO4

### SrPrAl3O7
Space group Cmm2 (No. 35), 48 atoms in the conventional cell
Cell: a = 11.069 Å, b = 11.084 Å, c = 5.168 Å
Sr ×4; neighbours 8 O at 2.53–2.91 Å
Pr ×4; neighbours 8 O at 2.33–2.87 Å
Al ×4; neighbours 4 O at 1.74–1.75 Å
Al ×4; neighbours 4 O at 1.72–1.77 Å
Al ×4; neighbours 4 O at 1.75 Å
O ×4; neighbours 1 Al at 1.74 Å, 2 Pr at 2.52 Å, 1 Sr at 2.55 Å
O ×4; neighbours 1 Al at 1.72 Å, 1 Pr at 2.33 Å, 2 Sr at 2.66 Å
O ×2; neighbours 2 Al at 1.72 Å, 2 Sr at 2.53 Å
O ×2; neighbours 2 Al at 1.75 Å, 2 Pr at 2.45 Å
O ×8; neighbours 2 Al at 1.75 Å, 1 Sr at 2.55 Å, 1 Pr at 2.87 Å
O ×8; neighbours 2 Al at 1.76 Å, 1 Pr at 2.46 Å, 1 Sr at 2.91 Å
Volume 158.5 Å³ per formula unit, formation energy -986 kcal/mol

### RbAl11O17
Space group P6_3/mmc (No. 194), 58 atoms in the conventional cell
Cell: a = 5.578 Å, c = 22.777 Å
Rb ×2; neighbours 9 O at 2.90–3.22 Å
Al ×12; neighbours 6 O at 1.80–2.02 Å
Al ×4; neighbours 4 O at 1.71–1.78 Å
Al ×4; neighbours 4 O at 1.79–1.81 Å
Al ×2; neighbours 6 O at 1.88 Å
O ×12; neighbours 4 Al at 1.79–2.02 Å
O ×12; neighbours 3 Al at 1.78–1.82 Å, 1 Rb at 2.90 Å
O ×2; neighbours 2 Al at 1.71 Å, 3 Rb at 3.22 Å
O ×4; neighbours 3 Al at 1.80 Å
O ×4; neighbours 4 Al at 1.81–1.97 Å
Volume 306.8 Å³ per formula unit, formation energy -2288 kcal/mol
Same arrangement of atoms: KFe11O17, KAl11O17

### RbAlO2
Space group Fd-3m (No. 227), 32 atoms in the conventional cell
Cell: a = 7.993 Å
Rb ×8; neighbours 12 O at 3.31 Å
Al ×8; neighbours 4 O at 1.73 Å
O ×16; neighbours 2 Al at 1.73 Å, 6 Rb at 3.31 Å
Volume 63.8 Å³ per formula unit, formation energy -267 kcal/mol
Same arrangement of atoms: CsNbN2, CsFeO2, RbGaO2, RbNiO2

### Rb3AlO3
Space group C2/m (No. 12), 28 atoms in the conventional cell
Cell: a = 7.243 Å, b = 11.324 Å, c = 6.706 Å, β = 104.30 °
Rb ×4; neighbours 5 O at 2.70–2.93 Å
Rb ×4; neighbours 6 O at 2.82–3.24 Å
Rb ×4; neighbours 6 O at 2.81–3.30 Å
Al ×4; neighbours 4 O at 1.75–1.83 Å
O ×8; neighbours 1 Al at 1.75 Å, 6 Rb at 2.81–2.95 Å
O ×4; neighbours 2 Al at 1.83 Å, 5 Rb at 2.70–3.30 Å
Volume 133.2 Å³ per formula unit, formation energy -357 kcal/mol

### RbAlO3
Space group P4/mmm (No. 123), 5 atoms in the conventional cell
Cell: a = 4.037 Å, c = 3.690 Å
Rb ×1; neighbours 12 O at 2.73–2.85 Å
Al ×1; neighbours 6 O at 1.84–2.02 Å
O ×2; neighbours 2 Al at 2.02 Å, 4 Rb at 2.73 Å
O ×1; neighbours 2 Al at 1.84 Å, 4 Rb at 2.85 Å
Volume 60.1 Å³ per formula unit, formation energy -196 kcal/mol
Same arrangement of atoms: CsEuO3


Crystal structures (±3 kJ/mol per atom)

RbAlS2O8
Space group P-3m1 (No. 164), 12 atoms in the conventional cell
Cell: a = 4.965 Å, c = 7.865 Å
Rb ×1 at 0.0000 0.0000 0.0000; neighbours 12 O at 3.00–3.18 Å
Al ×1 at 0.0000 0.0000 0.5000; neighbours 6 O at 1.86 Å
S ×2 at 0.3333 0.6667 0.7058; neighbours 4 O at 1.44–1.47 Å
O ×6 at 0.1727 0.3454 0.6429; neighbours 1 S at 1.47 Å, 1 Al at 1.86 Å, 1 Rb at 3.18 Å
O ×2 at 0.3333 0.6667 0.8888; neighbours 1 S at 1.44 Å, 3 Rb at 3.00 Å
Volume 167.9 Å³ per formula unit, formation energy -2493 kJ/mol
Same arrangement of atoms: KAlS2O8

---

Rb6Al4Sb6O21
Space group P-1 (No. 2), 37 atoms in the conventional cell
Cell: a = 5.728 Å, b = 8.943 Å, c = 15.837 Å, α = 95.48 °, β = 99.65 °, γ = 97.88 °
Rb ×2 at 0.0583 0.6320 0.3160; neighbours 6 O at 2.76–3.66 Å
Rb ×2 at 0.5295 0.3404 0.8829; neighbours 9 O at 2.90–3.74 Å
Rb ×2 at 0.7802 0.9780 0.5678; neighbours 9 O at 2.88–3.57 Å
Al ×2 at 0.6235 0.9952 0.2682; neighbours 4 O at 1.72–1.80 Å
Al ×2 at 0.9494 0.8072 0.9959; neighbours 4 O at 1.70–1.77 Å
Sb ×2 at 0.6254 0.2717 0.1281; neighbours 4 O at 1.83–1.88 Å
Sb ×2 at 0.9211 0.0440 0.8140; neighbours 3 O at 1.94–1.96 Å
Sb ×2 at 0.2372 0.6852 0.5691; neighbours 3 O at 1.93–1.95 Å
O ×2 at 0.3451 0.8779 0.2532; neighbours 1 Al at 1.75 Å, 1 Sb at 1.96 Å, 3 Rb at 2.91–3.23 Å
O ×2 at 0.6577 0.7152 0.9480; neighbours 1 Al at 1.77 Å, 1 Sb at 1.88 Å, 2 Rb at 3.10–3.35 Å
O ×2 at 0.0093 0.2567 0.5147; neighbours 1 Sb at 1.93 Å, 3 Rb at 2.88–2.92 Å
O ×2 at 0.8427 0.2833 0.0523; neighbours 1 Al at 1.76 Å, 1 Sb at 1.87 Å, 1 Rb at 3.10 Å
O ×2 at 0.1416 0.1089 0.7379; neighbours 1 Al at 1.75 Å, 1 Sb at 1.96 Å, 3 Rb at 2.86–3.26 Å
O ×2 at 0.3965 0.7380 0.4752; neighbours 1 Sb at 1.93 Å, 3 Rb at 2.90–2.96 Å
O ×2 at 0.9883 0.7723 0.1049; neighbours 1 Al at 1.77 Å, 1 Sb at 1.94 Å, 3 Rb at 3.04–3.66 Å
O ×2 at 0.3139 0.5645 0.7887; neighbours 1 Sb at 1.83 Å, 2 Rb at 2.76–2.90 Å
O ×2 at 0.6679 0.1159 0.3629; neighbours 1 Al at 1.72 Å, 1 Sb at 1.95 Å, 3 Rb at 3.00–3.57 Å
O ×2 at 0.6053 0.0826 0.1699; neighbours 1 Al at 1.80 Å, 1 Sb at 1.87 Å, 1 Rb at 3.74 Å
O ×1 at 0.0000 0.0000 0.0000; neighbours 2 Al at 1.70 Å
Volume 786.4 Å³ per formula unit, formation energy -7131 kJ/mol

---

Rb6Al2Sb6O21
Space group P1 (No. 1), 35 atoms in the conventional cell
Cell: a = 5.485 Å, b = 8.389 Å, c = 17.308 Å, α = 101.18 °, β = 95.84 °, γ = 92.61 °
Rb ×1 at 0.7675 0.3010 0.5433; neighbours 5 O at 2.86–3.14 Å
Rb ×1 at 0.1926 0.4694 0.1966; neighbours 8 O at 2.79–3.29 Å
Rb ×1 at 0.4434 0.3838 0.8977; neighbours 6 O at 2.81–3.60 Å
Rb ×1 at 0.1817 0.5939 0.4556; neighbours 7 O at 2.74–3.16 Å
Rb ×1 at 0.6268 0.7178 0.0856; neighbours 9 O at 2.79–3.51 Å
Rb ×1 at 0.8621 0.6029 0.7927; neighbours 6 O at 2.67–3.08 Å
Al ×1 at 0.2416 0.8279 0.6986; neighbours 4 O at 1.73–1.80 Å
Al ×1 at 0.7685 0.2107 0.2784; neighbours 4 O at 1.72–1.78 Å
Sb ×1 at 0.2779 0.1721 0.3717; neighbours 3 O at 1.84–1.91 Å
Sb ×1 at 0.6319 0.2164 0.0838; neighbours 3 O at 1.92–1.97 Å
Sb ×1 at 0.9009 0.0888 0.7620; neighbours 4 O at 1.84–1.90 Å
Sb ×1 at 0.7132 0.8164 0.5860; neighbours 4 O at 1.90–2.18 Å
Sb ×1 at 0.0910 0.8857 0.2658; neighbours 4 O at 1.83–2.03 Å
Sb ×1 at 0.4861 0.8888 0.8763; neighbours 3 O at 1.87–2.06 Å
O ×1 at 0.9295 0.7630 0.6707; neighbours 1 Al at 1.76 Å, 1 Sb at 1.92 Å, 1 Rb at 2.76 Å
O ×1 at 0.2653 0.7427 0.3324; neighbours 1 Sb at 2.03 Å, 2 Rb at 2.74–2.93 Å
O ×1 at 0.6089 0.7240 0.9247; neighbours 1 Sb at 1.87 Å, 3 Rb at 2.79–2.89 Å
O ×1 at 0.5989 0.2459 0.3605; neighbours 1 Al at 1.76 Å, 1 Sb at 1.88 Å, 1 Rb at 3.14 Å
O ×1 at 0.8154 0.3999 0.0606; neighbours 1 Sb at 1.93 Å, 3 Rb at 2.87–3.28 Å
O ×1 at 0.9021 0.2996 0.8165; neighbours 1 Sb at 1.84 Å, 3 Rb at 2.67–3.14 Å
O ×1 at 0.3919 0.7806 0.6149; neighbours 1 Al at 1.73 Å, 1 Sb at 1.91 Å, 1 Rb at 2.98 Å
O ×1 at 0.9721 0.7165 0.3185; neighbours 1 Sb at 1.95 Å, 2 Rb at 2.92–3.04 Å
O ×1 at 0.1125 0.8128 0.0023; neighbours 1 O at 1.21 Å, 2 Rb at 3.24–3.29 Å
O ×1 at 0.7149 0.6197 0.5099; neighbours 1 Sb at 1.90 Å, 3 Rb at 2.82–2.96 Å
O ×1 at 0.1684 0.8015 0.1664; neighbours 1 Sb at 1.83 Å, 3 Rb at 2.94–3.14 Å
O ×1 at 0.3526 0.7398 0.7775; neighbours 1 Al at 1.75 Å, 1 Sb at 1.96 Å, 2 Rb at 2.93–3.08 Å
O ×1 at 0.0676 0.2988 0.3168; neighbours 1 Al at 1.78 Å, 1 Sb at 1.91 Å, 2 Rb at 2.86–3.09 Å
O ×1 at 0.3878 0.3578 0.0546; neighbours 1 Sb at 1.92 Å, 3 Rb at 2.79–3.16 Å
O ×1 at 0.7332 0.0611 0.6582; neighbours 2 Sb at 1.90–2.18 Å, 1 Rb at 3.10 Å
O ×1 at 0.2261 0.0378 0.7445; neighbours 1 Al at 1.80 Å, 1 Sb at 1.89 Å, 1 Rb at 3.60 Å
O ×1 at 0.7971 0.9975 0.2520; neighbours 1 Al at 1.78 Å, 1 Sb at 1.92 Å, 1 Rb at 3.36 Å
O ×1 at 0.0788 0.9555 0.0211; neighbours 1 O at 1.21 Å, 1 Rb at 3.51 Å
O ×1 at 0.2463 0.2331 0.4779; neighbours 1 Sb at 1.84 Å, 3 Rb at 2.95–3.16 Å
O ×1 at 0.6486 0.2905 0.1994; neighbours 1 Al at 1.72 Å, 1 Sb at 1.97 Å, 2 Rb at 2.98–3.29 Å
O ×1 at 0.7969 0.9462 0.8266; neighbours 2 Sb at 1.90–2.06 Å, 1 Rb at 2.87 Å
Volume 775.5 Å³ per formula unit, formation energy -5216 kJ/mol

---

RbAlSi3O8
Space group P-1 (No. 2), 26 atoms in the conventional cell
Cell: a = 7.242 Å, b = 7.695 Å, c = 7.957 Å, α = 111.65 °, β = 104.62 °, γ = 104.19 °
Rb ×2 at 0.1415 0.2945 0.2861; neighbours 10 O at 2.93–3.29 Å
Al ×2 at 0.2165 0.8175 0.2015; neighbours 4 O at 1.73 Å
Si ×2 at 0.2319 0.1961 0.8264; neighbours 4 O at 1.59–1.63 Å
Si ×2 at 0.3391 0.5978 0.8421; neighbours 4 O at 1.58–1.63 Å
Si ×2 at 0.3495 0.8327 0.6020; neighbours 4 O at 1.59–1.64 Å
O ×2 at 0.2805 0.6522 0.6626; neighbours 2 Si at 1.62–1.64 Å, 2 Rb at 2.93–3.29 Å
O ×2 at 0.4063 0.0567 0.3022; neighbours 1 Si at 1.59 Å, 1 Al at 1.74 Å, 1 Rb at 2.97 Å
O ×2 at 0.4127 0.2962 0.0421; neighbours 2 Si at 1.62 Å, 1 Rb at 3.09 Å
O ×2 at 0.2544 0.7221 0.3684; neighbours 1 Si at 1.60 Å, 1 Al at 1.74 Å, 1 Rb at 2.96 Å
O ×2 at 0.2731 0.3536 0.7362; neighbours 2 Si at 1.63 Å, 1 Rb at 3.29 Å
O ×2 at 0.2182 0.6623 0.9797; neighbours 1 Si at 1.58 Å, 1 Al at 1.73 Å, 1 Rb at 3.09 Å
O ×2 at 0.2369 0.9864 0.6836; neighbours 2 Si at 1.61–1.63 Å, 1 Rb at 3.17 Å
O ×2 at 0.9825 0.8499 0.1476; neighbours 1 Si at 1.59 Å, 1 Al at 1.74 Å, 2 Rb at 2.98–3.01 Å
Volume 184.8 Å³ per formula unit, formation energy -4020 kJ/mol

---

RbAlSiO4
Space group Pna2_1 (No. 33), 28 atoms in the conventional cell
Cell: a = 8.687 Å, b = 9.148 Å, c = 5.297 Å
Rb ×4 at 0.5010 0.2917 0.4916; neighbours 11 O at 2.87–3.46 Å
Al ×4 at 0.3116 0.0830 0.0110; neighbours 4 O at 1.72–1.75 Å
Si ×4 at 0.1943 0.4163 0.0114; neighbours 4 O at 1.60–1.63 Å
O ×4 at 0.2526 0.2566 0.0986; neighbours 1 Si at 1.61 Å, 1 Al at 1.73 Å, 2 Rb at 3.02–3.05 Å
O ×4 at 0.2585 0.5358 0.2133; neighbours 1 Si at 1.63 Å, 1 Al at 1.74 Å, 3 Rb at 2.87–3.46 Å
O ×4 at 0.2593 0.4576 0.7329; neighbours 1 Si at 1.62 Å, 1 Al at 1.75 Å, 3 Rb at 2.89–3.45 Å
O ×4 at 0.5097 0.0839 0.0090; neighbours 1 Si at 1.60 Å, 1 Al at 1.72 Å, 3 Rb at 3.19–3.44 Å
Volume 105.2 Å³ per formula unit, formation energy -2143 kJ/mol

---

RbAlTi3O8
Space group Cm (No. 8), 26 atoms in the conventional cell
Cell: a = 14.073 Å, b = 2.952 Å, c = 9.968 Å, β = 134.81 °
Rb ×2 at 0.4855 0.5000 0.0040; neighbours 12 O at 2.94–3.43 Å
Ti ×2 at 0.8197 0.0000 0.1676; neighbours 6 O at 1.88–2.02 Å
Ti ×2 at 0.1441 0.5000 0.5205; neighbours 6 O at 1.85–2.06 Å
Ti ×2 at 0.8207 0.5000 0.4931; neighbours 6 O at 1.94–1.98 Å
Al ×2 at 0.1320 0.0000 0.8150; neighbours 6 O at 1.86–1.95 Å
O ×2 at 0.8137 0.5000 0.2914; neighbours 3 Ti at 1.94–1.96 Å, 1 Rb at 3.30 Å
O ×2 at 0.1447 0.5000 0.7063; neighbours 1 Ti at 1.85 Å, 2 Al at 1.91 Å, 1 Rb at 3.43 Å
O ×2 at 0.9458 0.0000 0.6301; neighbours 1 Al at 1.86 Å, 2 Ti at 1.94 Å, 1 Rb at 3.36 Å
O ×2 at 0.0218 0.0000 0.3719; neighbours 3 Ti at 1.93–2.02 Å, 1 Rb at 3.33 Å
O ×2 at 0.8234 0.5000 0.0428; neighbours 1 Al at 1.95 Å, 2 Ti at 1.95 Å, 2 Rb at 2.96 Å
O ×2 at 0.1357 0.5000 0.9470; neighbours 1 Ti at 1.88 Å, 2 Al at 1.95 Å, 2 Rb at 2.94 Å
O ×2 at 0.6906 0.0000 0.3653; neighbours 3 Ti at 1.97–2.06 Å, 2 Rb at 2.97 Å
O ×2 at 0.2784 0.0000 0.6451; neighbours 3 Ti at 1.98–2.00 Å, 2 Rb at 2.96 Å
Volume 146.9 Å³ per formula unit, formation energy -4011 kJ/mol